## Crystal structures (computed, from a machine-learned potential, ±0.05 eV/atom)

MoC
Space group P6_3/mmc (No. 194), 12 atoms in the conventional cell
Cell: a = 3.038 Å, c = 15.372 Å
Mo ×4 at 0.6667 0.3333 0.9221
Mo ×2 at 0.0000 0.0000 0.2500
C ×4 at 0.6667 0.3333 0.3338
C ×2 at 0.0000 0.0000 0.0000
Volume 20.5 Å³ per formula unit, formation energy 0.089 eV/atom

Mo3C2
Space group P-3m1 (No. 164), 10 atoms in the conventional cell
Cell: a = 3.039 Å, c = 14.449 Å
Mo ×2 at 0.0000 0.0000 0.2450
Mo ×2 at 0.3333 0.6667 0.4094
Mo ×2 at 0.6667 0.3333 0.9166
C ×2 at 0.6667 0.3333 0.3209
C ×1 at 0.0000 0.0000 0.5000
C ×1 at 0.0000 0.0000 0.0000
Volume 57.8 Å³ per formula unit, formation energy 0.008 eV/atom